# Relaxed crystal structure (calculated, machine-learned potential, ±0.04 eV per atom)

### ThSiO4
Space group I4_1/amd (No. 141), 24 atoms in the conventional cell, origin choice 2
Cell: a = 7.111 Å, c = 6.294 Å
Th ×4 at 0.0000 0.2500 0.8750
Si ×4 at 0.5000 0.7500 0.8750
O ×16 at 0.6765 0.7500 0.0410
Volume 79.6 Å³ per formula unit, formation energy -22.44 eV per formula unit
Same arrangement of atoms: YVO4, ScVO4, DyAsO4, TbNbO4

# Relaxed crystal structure (±0.05 eV per atom)

### Co3Zn
Space group Fm-3m (No. 225), 16 atoms in the conventional cell
Cell: a = 5.680 Å
Zn ×4 at 0.0000 0.0000 0.0000
Co ×8 at 0.2500 0.7500 0.7500
Co ×4 at 0.0000 0.5000 0.0000
Volume 45.8 Å³ per formula unit, formation energy 0.06 eV per formula unit